# Relaxed crystal structure (computed, from a machine-learned potential, ±5 kJ/mol per atom)

### Dy3Co2Si3
Space group Cmcm (No. 63), 32 atoms in the conventional cell
Cell: a = 4.081 Å, b = 10.373 Å, c = 13.526 Å
Dy ×4; neighbours 5 Si at 2.85–3.18 Å, 4 Co at 3.19 Å, 8 Dy at 3.47–4.08 Å
Dy ×8; neighbours 7 Si at 2.91–3.28 Å, 4 Co at 2.94–3.10 Å, 7 Dy at 3.47–4.08 Å
Co ×8; neighbours 4 Si at 2.33–2.61 Å, 6 Dy at 2.94–3.19 Å, 2 Co at 3.04 Å
Si ×4; neighbours 2 Co at 2.61 Å, 7 Dy at 2.86–3.18 Å
Si ×8; neighbours 3 Co at 2.33–2.36 Å, 6 Dy at 2.85–3.28 Å
Volume 143.1 Å³ per formula unit, formation energy -603 kJ/mol